CsB6A6, A = Cl, Br and I, space group R-3 (No. 148) (computed, ±0.03 eV/atom)

compound  a (Å)   c (Å)   volume per formula unit (Å³)  A–B distance (Å)  formation energy from the elements (eV/atom)
CsB6Cl6   9.397   44.227  281.9                         1.78              -1.096
CsB6Br6   9.766   46.447  319.7                         1.94              -0.795
CsB6I6    10.323  50.113  385.4                         2.16              -0.512

Crystal structures (±0.05 eV per atom)

### CsZn2B3O7
Space group Cmc2_1 (No. 36), 156 atoms in the conventional cell
Cell: a = 8.420 Å, b = 19.223 Å, c = 14.515 Å
Cs ×4 at 0.0000 0.1089 0.7991; neighbours 11 O at 3.15–3.84 Å
Cs ×4 at 0.0000 0.1119 0.1557; neighbours 11 O at 3.18–3.89 Å
Cs ×4 at 0.5000 0.0035 0.2286; neighbours 8 O at 3.18–3.29 Å
Zn ×8 at 0.3126 0.1912 0.9848; neighbours 4 O at 1.90–1.95 Å
Zn ×8 at 0.1920 0.2910 0.8239; neighbours 4 O at 1.91–1.98 Å
Zn ×8 at 0.8101 0.2947 0.1464; neighbours 4 O at 1.91–1.97 Å
B ×4 at 0.0000 0.2542 0.9844; neighbours 3 O at 1.37 Å
B ×8 at 0.2343 0.0338 0.9780; neighbours 3 O at 1.31–1.40 Å
B ×8 at 0.7478 0.4243 0.0641; neighbours 3 O at 1.33–1.40 Å
B ×4 at 0.0000 0.2754 0.6508; neighbours 3 O at 1.37 Å
B ×8 at 0.7436 0.4225 0.8962; neighbours 3 O at 1.33–1.40 Å
B ×4 at 0.0000 0.2756 0.3145; neighbours 3 O at 1.37 Å
O ×8 at 0.7623 0.3919 0.1446; neighbours 1 B at 1.33 Å, 1 Zn at 1.91 Å, 2 Cs at 3.15–3.18 Å
O ×8 at 0.7423 0.4970 0.0613; neighbours 2 B at 1.40 Å, 2 Cs at 3.26–3.30 Å
O ×8 at 0.2170 0.1017 0.9765; neighbours 1 B at 1.31 Å, 1 Zn at 1.90 Å, 2 Cs at 3.16–3.18 Å
O ×4 at 0.0000 0.2733 0.2199; neighbours 1 B at 1.37 Å, 2 Zn at 1.97 Å, 1 Cs at 3.24 Å
O ×8 at 0.8572 0.2760 0.3600; neighbours 1 B at 1.37 Å, 2 Zn at 1.95 Å, 1 Cs at 3.84 Å
O ×8 at 0.1405 0.2486 0.0309; neighbours 1 B at 1.37 Å, 2 Zn at 1.94 Å, 1 Cs at 3.40 Å
O ×4 at 0.0000 0.2629 0.8903; neighbours 1 B at 1.38 Å, 2 Zn at 1.96 Å, 1 Cs at 3.24 Å
O ×8 at 0.7374 0.4951 0.8961; neighbours 2 B at 1.40 Å, 2 Cs at 3.28 Å
O ×8 at 0.1414 0.2644 0.6956; neighbours 1 B at 1.37 Å, 2 Zn at 1.95–1.98 Å, 2 Cs at 3.55–3.89 Å
O ×4 at 0.0000 0.2970 0.5606; neighbours 1 B at 1.37 Å, 2 Zn at 1.94 Å
O ×8 at 0.7416 0.3889 0.9809; neighbours 2 B at 1.39 Å
O ×8 at 0.7558 0.3878 0.8173; neighbours 1 B at 1.33 Å, 1 Zn at 1.91 Å, 2 Cs at 3.18–3.20 Å
Volume 195.8 Å³ per formula unit, formation energy −31.62 eV per formula unit

### MnC6O6
Space group P1 (No. 1), 26 atoms in the conventional cell
Cell: a = 4.635 Å, b = 5.478 Å, c = 16.253 Å, α = 94.49 °, β = 90.93 °, γ = 105.77 °
Mn ×1 at 0.9976 0.0026 0.5002; neighbours 2 O at 2.10 Å, 2 C at 2.36 Å
Mn ×1 at 0.5019 0.9976 0.9996; neighbours 2 O at 2.11 Å, 2 C at 2.36 Å
C ×1 at 0.7412 0.8555 0.6274; neighbours 1 O at 1.12 Å
C ×1 at 0.2553 0.1492 0.3730; neighbours 1 O at 1.12 Å
C ×1 at 0.8848 0.3993 0.5122; neighbours 2 C at 1.25–1.40 Å, 1 Mn at 2.36 Å
C ×1 at 0.2130 0.7838 0.8735; neighbours 1 O at 1.12 Å
C ×1 at 0.1103 0.6057 0.4882; neighbours 2 C at 1.25–1.40 Å, 1 Mn at 2.36 Å
C ×1 at 0.7900 0.2118 0.1259; neighbours 1 O at 1.12 Å
C ×1 at 0.3607 0.6986 0.4593; neighbours 1 O at 1.23 Å, 1 C at 1.25 Å
C ×1 at 0.3856 0.3882 0.9876; neighbours 2 C at 1.25–1.40 Å, 1 Mn at 2.37 Å
C ×1 at 0.6345 0.3064 0.5412; neighbours 1 O at 1.23 Å, 1 C at 1.25 Å
C ×1 at 0.6184 0.6073 0.0117; neighbours 2 C at 1.25–1.40 Å, 1 Mn at 2.36 Å
C ×1 at 0.8769 0.7153 0.0408; neighbours 1 O at 1.23 Å, 1 C at 1.25 Å
C ×1 at 0.1271 0.2802 0.9585; neighbours 1 O at 1.23 Å, 1 C at 1.25 Å
O ×1 at 0.2462 0.2270 0.7492; neighbours 1 O at 1.21 Å
O ×1 at 0.7548 0.7680 0.2517; neighbours 1 O at 1.21 Å
O ×1 at 0.5969 0.8234 0.4317; neighbours 1 C at 1.23 Å, 1 Mn at 2.10 Å
O ×1 at 0.5079 0.2913 0.7711; neighbours 1 O at 1.21 Å
O ×1 at 0.3983 0.1816 0.5687; neighbours 1 C at 1.23 Å, 1 Mn at 2.10 Å
O ×1 at 0.4943 0.7120 0.2288; neighbours 1 O at 1.21 Å
O ×1 at 0.6324 0.7939 0.6865; neighbours 1 C at 1.12 Å
O ×1 at 0.1205 0.8544 0.0688; neighbours 1 C at 1.23 Å, 1 Mn at 2.11 Å
O ×1 at 0.3659 0.2102 0.3141; neighbours 1 C at 1.12 Å
O ×1 at 0.8835 0.1411 0.9306; neighbours 1 C at 1.23 Å, 1 Mn at 2.11 Å
O ×1 at 0.0922 0.6932 0.8137; neighbours 1 C at 1.12 Å
O ×1 at 0.9097 0.3024 0.1859; neighbours 1 C at 1.12 Å
Volume 197.8 Å³ per formula unit, formation energy −3.32 eV per formula unit

### Sr2GaSn2O7
Space group C2 (No. 5), 48 atoms in the conventional cell
Cell: a = 23.963 Å, b = 5.499 Å, c = 5.635 Å, β = 101.78 °
Sr ×4 at 0.1566 0.0101 0.1979; neighbours 9 O at 2.49–3.17 Å
Sr ×4 at 0.1558 0.5004 0.6566; neighbours 8 O at 2.41–2.83 Å
Ga ×4 at 0.2479 0.0359 0.8217; neighbours 4 O at 1.78–1.87 Å
Sn ×4 at 0.4420 0.0002 0.9103; neighbours 4 O at 2.05 Å, 1 Sn at 2.76 Å
Sn ×4 at 0.0854 0.9990 0.6239; neighbours 5 O at 1.99–2.07 Å
O ×4 at 0.0783 0.2534 0.3673; neighbours 2 Sn at 1.99–2.05 Å, 2 Sr at 2.59–2.64 Å
O ×4 at 0.2511 0.3688 0.8898; neighbours 2 Ga at 1.86 Å, 2 Sr at 2.49 Å
O ×4 at 0.0800 0.7499 0.3625; neighbours 2 Sn at 2.00–2.05 Å, 2 Sr at 2.59–2.64 Å
O ×4 at 0.3273 0.4905 0.3455; neighbours 1 Ga at 1.87 Å, 1 Sn at 2.07 Å, 4 Sr at 2.52–3.17 Å
O ×4 at 0.4092 0.7530 0.1202; neighbours 2 Sn at 1.99–2.06 Å, 2 Sr at 2.52–2.58 Å
O ×4 at 0.4085 0.2467 0.1183; neighbours 2 Sn at 1.99–2.06 Å, 2 Sr at 2.56 Å
O ×4 at 0.3106 0.9543 0.7151; neighbours 1 Ga at 1.78 Å, 3 Sr at 2.41–3.17 Å
Volume 181.7 Å³ per formula unit, formation energy −27.48 eV per formula unit

### CsCuN
Space group P-6m2 (No. 187), 3 atoms in the conventional cell
Cell: a = 5.437 Å, c = 3.518 Å
Cs ×1 at 0.6667 0.3333 0.5000; neighbours 3 N at 3.14 Å
Cu ×1 at 0.3333 0.6667 0.0000; neighbours 2 N at 1.76 Å
N ×1 at 0.3333 0.6667 0.5000; neighbours 2 Cu at 1.76 Å, 3 Cs at 3.14 Å
Volume 90.1 Å³ per formula unit, formation energy 1.18 eV per formula unit

### HgNCl
Space group P2_1 (No. 4), 12 atoms in the conventional cell
Cell: a = 3.877 Å, b = 13.628 Å, c = 6.115 Å, β = 90.63 °
Hg ×2 at 0.2713 0.5223 0.9928; neighbours 4 Cl at 2.30–3.09 Å
Hg ×2 at 0.9101 0.9754 0.5062
N ×2 at 0.5287 0.6956 0.4874; neighbours 1 N at 1.10 Å
N ×2 at 0.3719 0.7625 0.4974; neighbours 1 N at 1.10 Å
Cl ×2 at 0.0885 0.1564 0.0099; neighbours 2 Hg at 2.30–3.08 Å
Cl ×2 at 0.6308 0.3877 0.9986; neighbours 2 Hg at 2.30–3.09 Å
Volume 80.8 Å³ per formula unit, formation energy −0.96 eV per formula unit

### Ba7Sn3S13
Space group Pnma (No. 62), 92 atoms in the conventional cell
Cell: a = 12.271 Å, b = 23.943 Å, c = 8.802 Å
Ba ×8 at 0.6872 0.0344 0.1196; neighbours 9 S at 3.20–3.49 Å
Ba ×8 at 0.8412 0.1538 0.6027; neighbours 9 S at 3.05–4.08 Å
Ba ×4 at 0.6408 0.2500 0.8965; neighbours 8 S at 3.13–3.66 Å
Ba ×8 at 0.4765 0.1587 0.4141; neighbours 8 S at 3.18–3.65 Å
Sn ×4 at 0.7563 0.2500 0.3045; neighbours 4 S at 2.33–2.40 Å
Sn ×8 at 0.5496 0.0500 0.6986; neighbours 4 S at 2.37–2.39 Å
S ×4 at 0.4479 0.2500 0.1400; neighbours 1 Sn at 2.40 Å, 5 Ba at 3.19–3.40 Å
S ×8 at 0.6367 0.9306 0.3608; neighbours 1 Sn at 2.39 Å, 4 Ba at 3.05–3.33 Å
S ×8 at 0.6634 0.0704 0.4879; neighbours 1 Sn at 2.37 Å, 4 Ba at 3.12–3.37 Å
S ×4 at 0.6545 0.2500 0.5340; neighbours 1 Sn at 2.37 Å, 5 Ba at 3.20–3.31 Å
S ×8 at 0.7182 0.1675 0.1738; neighbours 1 Sn at 2.33 Å, 5 Ba at 3.24–4.08 Å
S ×8 at 0.5906 0.1212 0.8784; neighbours 1 Sn at 2.38 Å, 4 Ba at 3.15–3.99 Å
S ×8 at 0.5785 0.9609 0.8127; neighbours 1 Sn at 2.38 Å, 5 Ba at 3.32–3.88 Å
S ×4 at 0.3916 0.2500 0.6671; neighbours 6 Ba at 3.13–3.66 Å
Volume 646.5 Å³ per formula unit, formation energy −40.92 eV per formula unit

### CdH8C4N2Cl2
Space group Cc (No. 9), 68 atoms in the conventional cell
Cell: a = 8.817 Å, b = 12.230 Å, c = 7.300 Å, β = 91.62 °
Cd ×4 at 0.0125 0.0756 0.7488; neighbours 2 N at 2.35–2.40 Å, 4 Cl at 2.62–2.67 Å
H ×4 at 0.1727 0.6419 0.6769; neighbours 1 C at 1.08 Å
H ×4 at 0.8586 0.6520 0.7417; neighbours 1 C at 1.09 Å
H ×4 at 0.1208 0.7750 0.7856; neighbours 1 C at 1.09 Å
H ×4 at 0.8741 0.7950 0.6998; neighbours 1 C at 1.09 Å
H ×4 at 0.9905 0.3215 0.9609; neighbours 1 C at 1.09 Å
H ×4 at 0.9771 0.3314 0.6252; neighbours 1 C at 1.09 Å
H ×4 at 0.8103 0.3801 0.9080; neighbours 1 C at 1.09 Å
H ×4 at 0.1703 0.3933 0.6080; neighbours 1 C at 1.09 Å
C ×4 at 0.2032 0.7107 0.7640; neighbours 2 H at 1.08 Å, 1 N at 1.27 Å
C ×4 at 0.8213 0.7191 0.6528; neighbours 2 H at 1.09 Å, 1 N at 1.46 Å, 1 C at 1.53 Å
C ×4 at 0.8686 0.3066 0.9573; neighbours 2 H at 1.09 Å, 1 N at 1.46 Å, 1 C at 1.53 Å
C ×4 at 0.0995 0.3218 0.6301; neighbours 2 H at 1.09 Å, 1 N at 1.28 Å
N ×4 at 0.8365 0.2143 0.8357; neighbours 2 C at 1.27–1.46 Å, 1 Cd at 2.40 Å
N ×4 at 0.1567 0.2276 0.6608; neighbours 2 C at 1.28–1.46 Å, 1 Cd at 2.35 Å
Cl ×4 at 0.6839 0.5585 0.0533; neighbours 2 Cd at 2.66 Å
Cl ×4 at 0.3434 0.5548 0.4412; neighbours 2 Cd at 2.62–2.67 Å
Volume 196.7 Å³ per formula unit, formation energy −4.21 eV per formula unit

### MgNiHO2
Space group Cm (No. 8), 10 atoms in the conventional cell
Cell: a = 6.021 Å, b = 2.939 Å, c = 5.705 Å, β = 101.14 °
Mg ×2 at 0.0065 0.0000 0.6103; neighbours 5 O at 1.95–2.24 Å
Ni ×2 at 0.3089 0.5000 0.0521; neighbours 3 O at 1.86–2.09 Å
H ×2 at 0.0585 0.5000 0.2715; neighbours 1 O at 0.98 Å
O ×2 at 0.4075 0.0000 0.3120; neighbours 1 H at 0.98 Å, 2 Ni at 2.09 Å, 2 Mg at 2.24 Å
O ×2 at 0.2188 0.5000 0.7208; neighbours 1 Ni at 1.86 Å, 3 Mg at 1.95–1.97 Å
Volume 49.5 Å³ per formula unit, formation energy −7.55 eV per formula unit

Polymorphs of CsH8B5O12 (±7 meV/atom)

1) C2/c, 281.9 Å³ per formula unit, relative energy 0 meV/atom
   Cs: 12 O at 3.08–4.05 Å
   B: 3 to 4 O at 1.36–1.47 Å
   H: 1 O at 0.97 Å
   O: 0 to 2 B at 1.36–1.47 Å, 0 to 2 Cs at 3.08–4.05 Å, 0 to 2 H at 0.97 Å

2) P2_1/c, 279.2 Å³ per formula unit, relative energy 0 meV/atom
   Cs: 12 O at 3.07–4.00 Å
   B: 3 to 4 O at 1.35–1.47 Å
   H: 1 O at 0.97–0.99 Å
   O: 0 to 2 H at 0.97–0.99 Å, 0 to 2 Cs at 3.07–4.00 Å, 0 to 2 B at 1.35–1.47 Å

Crystal structures (±1.2 kcal/mol per atom)

### CsH5B2O6
Space group P2_1/c (No. 14), 112 atoms in the conventional cell
Cell: a = 8.353 Å, b = 11.288 Å, c = 12.992 Å, β = 91.39 °
Cs ×4 at 0.2714 0.5571 0.9790
Cs ×4 at 0.4562 0.0765 0.8589
B ×4 at 0.8746 0.3751 0.5757
B ×4 at 0.1072 0.1497 0.6970
B ×4 at 0.1090 0.3650 0.6980
B ×4 at 0.8633 0.2640 0.7362
H ×4 at 0.1689 0.5257 0.7455
H ×4 at 0.8624 0.4795 0.4542
H ×4 at 0.7770 0.1993 0.8676
H ×4 at 0.1204 0.9752 0.7061
H ×4 at 0.6095 0.8966 0.6998
H ×4 at 0.4363 0.8424 0.6784
H ×4 at 0.5697 0.2971 0.6083
H ×4 at 0.3834 0.2783 0.6171
H ×4 at 0.8978 0.7564 0.5031
H ×4 at 0.9572 0.8263 0.6015
O ×4 at 0.7984 0.4184 0.4880
O ×4 at 0.0318 0.4008 0.5961
O ×4 at 0.7848 0.3077 0.6398
O ×4 at 0.1888 0.0447 0.6928
O ×4 at 0.1934 0.2514 0.6851
O ×4 at 0.7374 0.2446 0.8092
O ×4 at 0.9466 0.1505 0.7160
O ×4 at 0.9815 0.3507 0.7721
O ×4 at 0.2251 0.4529 0.7285
O ×4 at 0.5221 0.8887 0.6491
O ×4 at 0.4676 0.3029 0.5713
O ×4 at 0.9403 0.8312 0.5266
Volume 153.1 Å³ per formula unit, formation energy -602 kcal/mol

---

### CsH8B6O7
Space group P2_1/c (No. 14), 88 atoms in the conventional cell
Cell: a = 8.236 Å, b = 7.316 Å, c = 13.032 Å, β = 97.96 °
Cs ×4 at 0.4615 0.2656 0.2841
B ×4 at 0.9328 0.0525 0.3749
B ×4 at 0.7938 0.9852 0.4607
B ×4 at 0.8942 0.1991 0.4783
B ×4 at 0.0986 0.1755 0.4478
B ×4 at 0.1262 0.9429 0.4110
B ×4 at 0.9361 0.8240 0.4202
H ×4 at 0.6095 0.3356 0.5308
H ×4 at 0.4252 0.3845 0.5114
H ×4 at 0.8653 0.9797 0.2251
H ×4 at 0.5615 0.8865 0.4403
H ×4 at 0.8328 0.4531 0.4155
H ×4 at 0.1674 0.4386 0.4428
H ×4 at 0.1954 0.7942 0.2968
H ×4 at 0.9437 0.6457 0.3027
O ×4 at 0.5122 0.3488 0.5649
O ×4 at 0.8770 0.0904 0.2667
O ×4 at 0.6237 0.9908 0.4219
O ×4 at 0.7997 0.3665 0.4659
O ×4 at 0.1796 0.3269 0.4039
O ×4 at 0.2321 0.9034 0.3357
O ×4 at 0.8736 0.6735 0.3548
Volume 194.4 Å³ per formula unit, formation energy -639 kcal/mol

Polymorphs of CsMg30BO31 (±7 meV/atom)

a) Pm, 615.8 Å³ per formula unit, relative energy 0 meV/atom; a = 8.337 Å, b = 8.715 Å, c = 8.475 Å, β = 90.1 °
   Cs: 13 O at 2.48–3.99 Å
   Mg: 5 to 6 O at 1.92–2.46 Å
   B: 3 O at 1.39–1.46 Å
   O: 4 to 6 Mg at 1.92–2.46 Å, 0 to 1 Cs at 2.48–3.99 Å, 0 to 1 B at 1.39–1.46 Å

b) P1, 627.5 Å³ per formula unit, relative energy 37 meV/atom; a = 8.523 Å, b = 8.534 Å, c = 8.627 Å, α = 90.2 °, β = 90.3 °, γ = 90.3 °
   Cs: 12 O at 2.43–3.80 Å
   Mg: 4 to 6 O at 1.82–2.42 Å
   B: 3 O at 1.38–1.42 Å
   O: 4 to 6 Mg at 1.82–2.42 Å, 0 to 1 Cs at 2.43–3.80 Å, 0 to 1 B at 1.38–1.42 Å